## Relaxed crystal structure (computed, ±0.03 eV per atom)

Sn3O2F2
Space group P1 (No. 1), 28 atoms in the conventional cell
Cell: a = 5.317 Å, b = 8.515 Å, c = 12.478 Å, α = 90.00 °, β = 94.10 °, γ = 90.38 °
Sn ×1 at 0.7435 0.6896 0.9170; neighbours 2 F at 2.06–2.38 Å, 2 O at 2.14–2.27 Å
Sn ×1 at 0.7882 0.0993 0.9386; neighbours 4 O at 2.19–2.24 Å
Sn ×1 at 0.2271 0.8729 0.7860; neighbours 2 F at 2.08–2.47 Å, 2 O at 2.13–2.25 Å
Sn ×1 at 0.6905 0.3721 0.7130; neighbours 2 F at 2.09–2.44 Å, 2 O at 2.15–2.24 Å
Sn ×1 at 0.2040 0.5966 0.5616; neighbours 4 O at 2.16–2.28 Å
Sn ×1 at 0.1629 0.1876 0.5818; neighbours 2 F at 2.07–2.36 Å, 2 O at 2.14–2.26 Å
Sn ×1 at 0.6494 0.8091 0.4146; neighbours 2 F at 2.07–2.34 Å, 2 O at 2.13–2.27 Å
Sn ×1 at 0.6796 0.3974 0.4314; neighbours 4 O at 2.16–2.27 Å
Sn ×1 at 0.1283 0.6283 0.2801; neighbours 2 F at 2.11–2.43 Å, 2 O at 2.13–2.25 Å
Sn ×1 at 0.8687 0.1282 0.2202; neighbours 2 F at 2.11–2.46 Å, 2 O at 2.13–2.25 Å
Sn ×1 at 0.3066 0.8991 0.0676; neighbours 4 O at 2.19–2.23 Å
Sn ×1 at 0.3522 0.3102 0.0867; neighbours 2 F at 2.07–2.35 Å, 2 O at 2.14–2.26 Å
O ×1 at 0.0244 0.8912 0.9269; neighbours 4 Sn at 2.13–2.27 Å
O ×1 at 0.5266 0.8998 0.9219; neighbours 4 Sn at 2.14–2.25 Å
O ×1 at 0.4463 0.3844 0.5688; neighbours 4 Sn at 2.15–2.26 Å
O ×1 at 0.9511 0.4004 0.5806; neighbours 4 Sn at 2.14–2.27 Å
O ×1 at 0.9316 0.6106 0.4229; neighbours 4 Sn at 2.13–2.27 Å
O ×1 at 0.4324 0.5972 0.4134; neighbours 4 Sn at 2.13–2.28 Å
O ×1 at 0.5675 0.0992 0.0853; neighbours 4 Sn at 2.14–2.25 Å
O ×1 at 0.0691 0.1102 0.0785; neighbours 4 Sn at 2.13–2.26 Å
F ×1 at 0.3338 0.6466 0.8324; neighbours 2 Sn at 2.08–2.38 Å
F ×1 at 0.2979 0.2320 0.7383; neighbours 2 Sn at 2.07–2.44 Å
F ×1 at 0.8175 0.7336 0.7600; neighbours 2 Sn at 2.06–2.47 Å
F ×1 at 0.7905 0.1455 0.6700; neighbours 2 Sn at 2.09–2.36 Å
F ×1 at 0.2516 0.8549 0.3281; neighbours 2 Sn at 2.11–2.34 Å
F ×1 at 0.2684 0.2742 0.2445; neighbours 2 Sn at 2.07–2.46 Å
F ×1 at 0.7362 0.7744 0.2570; neighbours 2 Sn at 2.07–2.43 Å
F ×1 at 0.7539 0.3554 0.1725; neighbours 2 Sn at 2.11–2.35 Å
Volume 140.9 Å³ per formula unit, formation energy -12.56 eV per formula unit